## Crystal structures (computed, ±5 kJ/mol per atom)

Zn3Al4Cr2O12
Space group C2/m (No. 12), 84 atoms in the conventional cell
Cell: a = 19.106 Å, b = 5.725 Å, c = 8.150 Å, β = 114.70 °
Al ×4; neighbours 6 O at 1.90–1.92 Å
Al ×8; neighbours 6 O at 1.90–1.92 Å
Al ×4; neighbours 6 O at 1.90–1.92 Å
Zn ×4; neighbours 4 O at 1.95 Å
Zn ×4; neighbours 4 O at 1.95–1.96 Å
Zn ×4; neighbours 4 O at 1.95 Å
Cr ×4; neighbours 6 O at 1.97 Å
Cr ×2; neighbours 6 O at 1.98 Å
Cr ×2; neighbours 6 O at 1.98–1.99 Å
O ×4; neighbours 2 Al at 1.92 Å, 1 Zn at 1.96 Å, 1 Cr at 1.99 Å
O ×4; neighbours 3 Al at 1.92 Å, 1 Zn at 1.96 Å
O ×4; neighbours 3 Al at 1.92 Å, 1 Zn at 1.96 Å
O ×4; neighbours 2 Al at 1.91 Å, 1 Zn at 1.95 Å, 1 Cr at 1.98 Å
O ×4; neighbours 2 Al at 1.91 Å, 1 Zn at 1.96 Å, 1 Cr at 1.98 Å
O ×4; neighbours 2 Al at 1.91 Å, 1 Zn at 1.95 Å, 1 Cr at 1.98 Å
O ×8; neighbours 1 Al at 1.90 Å, 1 Zn at 1.95 Å, 2 Cr at 1.97 Å
O ×8; neighbours 2 Al at 1.90 Å, 1 Zn at 1.95 Å, 1 Cr at 1.98 Å
O ×8; neighbours 2 Al at 1.90 Å, 1 Zn at 1.95 Å, 1 Cr at 1.98 Å
Volume 202.5 Å³ per formula unit, formation energy -5704 kJ/mol

Gd3NbS3O4
Space group Pna2_1 (No. 33), 44 atoms in the conventional cell
Cell: a = 6.600 Å, b = 14.075 Å, c = 7.552 Å
Gd ×4; neighbours 4 O at 2.25–2.43 Å, 4 S at 2.73–3.07 Å
Gd ×4; neighbours 3 O at 2.33–2.43 Å, 5 S at 2.82–2.89 Å
Gd ×4; neighbours 4 O at 2.30–2.93 Å, 5 S at 2.82–3.01 Å
Nb ×4; neighbours 4 O at 1.90–2.08 Å, 3 S at 2.57–3.34 Å
S ×4; neighbours 6 Gd at 2.73–3.07 Å
S ×4; neighbours 1 Nb at 2.57 Å, 4 Gd at 2.87–2.91 Å
S ×4; neighbours 2 Nb at 2.67–3.34 Å, 4 Gd at 2.86–3.01 Å
O ×4; neighbours 1 Nb at 1.94 Å, 3 Gd at 2.43–2.45 Å
O ×4; neighbours 1 Nb at 1.90 Å, 2 Gd at 2.25–2.34 Å
O ×4; neighbours 1 Nb at 1.90 Å, 3 Gd at 2.30–2.93 Å
O ×4; neighbours 1 Nb at 2.08 Å, 3 Gd at 2.26–2.33 Å
Volume 175.4 Å³ per formula unit, formation energy -3160 kJ/mol

Na2GaTaSi2SO12
Space group Cc (No. 9), 76 atoms in the conventional cell
Cell: a = 15.123 Å, b = 8.791 Å, c = 8.971 Å, β = 126.20 °
Na ×4; neighbours 7 O at 2.32–2.88 Å
Na ×4; neighbours 6 O at 2.29–2.59 Å
Ta ×4; neighbours 6 O at 1.90–2.09 Å
Ga ×4; neighbours 6 O at 1.82–2.30 Å
Si ×4; neighbours 4 O at 1.59–1.66 Å
Si ×4; neighbours 4 O at 1.58–1.67 Å
S ×4; neighbours 4 O at 1.43–1.51 Å
O ×4; neighbours 1 S at 1.43 Å, 1 Ga at 2.25 Å
O ×4; neighbours 1 Si at 1.59 Å, 1 Ga at 1.85 Å, 2 Na at 2.39–2.88 Å
O ×4; neighbours 1 Si at 1.58 Å, 1 Ga at 1.82 Å
O ×4; neighbours 1 Si at 1.66 Å, 1 Ta at 1.92 Å, 1 Na at 2.41 Å
O ×4; neighbours 1 Si at 1.66 Å, 1 Ta at 1.90 Å
O ×4; neighbours 1 S at 1.49 Å, 1 Ta at 2.00 Å
O ×4; neighbours 1 Si at 1.61 Å, 1 Ga at 1.93 Å, 2 Na at 2.29–2.44 Å
O ×4; neighbours 1 Si at 1.60 Å, 1 Ga at 1.88 Å, 2 Na at 2.32–2.40 Å
O ×4; neighbours 1 S at 1.43 Å, 1 Ga at 2.30 Å, 1 Na at 2.35 Å
O ×4; neighbours 1 S at 1.51 Å, 1 Ta at 2.09 Å, 2 Na at 2.47–2.59 Å
O ×4; neighbours 1 Si at 1.63 Å, 1 Ta at 1.96 Å, 1 Na at 2.36 Å
O ×4; neighbours 1 Si at 1.67 Å, 1 Ta at 1.96 Å, 2 Na at 2.42–2.59 Å
Volume 240.6 Å³ per formula unit, formation energy -4601 kJ/mol

Mg14LaSb
Space group Amm2 (No. 38), 32 atoms in the conventional cell
Cell: a = 10.481 Å, b = 6.413 Å, c = 11.387 Å
La ×2; neighbours 2 Sb at 3.21 Å, 10 Mg at 3.26–3.33 Å
Mg ×2; neighbours 12 Mg at 3.13–3.27 Å
Mg ×2; neighbours 12 Mg at 3.14–3.33 Å
Mg ×4; neighbours 8 Mg at 3.09–3.32 Å, 2 Sb at 3.16–3.37 Å, 2 La at 3.26 Å
Mg ×4; neighbours 12 Mg at 3.12–3.33 Å
Mg ×8; neighbours 10 Mg at 3.12–3.31 Å, 1 Sb at 3.30 Å, 1 La at 3.32 Å
Mg ×4; neighbours 11 Mg at 3.15–3.31 Å, 1 La at 3.33 Å
Mg ×4; neighbours 11 Mg at 3.18–3.30 Å, 1 Sb at 3.22 Å
Sb ×2; neighbours 10 Mg at 3.16–3.37 Å, 2 La at 3.21 Å
Volume 382.7 Å³ per formula unit, formation energy -118 kJ/mol

RbHTeOF4
Space group C2/c (No. 15), 64 atoms in the conventional cell
Cell: a = 15.635 Å, b = 4.813 Å, c = 13.589 Å, β = 93.63 °
Rb ×8; neighbours 8 F at 2.81–3.49 Å, 2 O at 2.92–3.16 Å
Te ×8; neighbours 1 O at 1.89 Å, 4 F at 1.97–2.05 Å
H ×8; neighbours 1 O at 0.98 Å
O ×8; neighbours 1 H at 0.98 Å, 1 Te at 1.89 Å, 2 Rb at 2.92–3.16 Å
F ×8; neighbours 1 Te at 2.05 Å, 2 Rb at 2.88–3.02 Å
F ×8; neighbours 1 Te at 1.99 Å, 2 Rb at 2.81–2.93 Å
F ×8; neighbours 1 Te at 2.00 Å, 2 Rb at 2.99–3.03 Å
F ×8; neighbours 1 Te at 1.97 Å, 2 Rb at 2.81–3.49 Å
Volume 127.6 Å³ per formula unit, formation energy -1668 kJ/mol

DyRhSb
Space group Pnma (No. 62), 12 atoms in the conventional cell
Cell: a = 7.059 Å, b = 4.519 Å, c = 7.735 Å
Dy ×4; neighbours 6 Rh at 3.03–3.29 Å, 6 Sb at 3.12–3.28 Å, 6 Dy at 3.61–4.52 Å
Sb ×4; neighbours 4 Rh at 2.63–2.76 Å, 6 Dy at 3.12–3.28 Å
Rh ×4; neighbours 4 Sb at 2.63–2.76 Å, 6 Dy at 3.03–3.29 Å
Volume 61.7 Å³ per formula unit, formation energy -326 kJ/mol